## Relaxed crystal structures (computed, ±0.05 eV per atom)

### Ca2Sn
Space group Pnma (No. 62), 12 atoms in the conventional cell
Cell: a = 7.944 Å, b = 5.011 Å, c = 9.524 Å
Ca ×4 at 0.3454 0.2500 0.4309; neighbours 4 Sn at 3.13–3.23 Å, 8 Ca at 3.73–3.83 Å
Ca ×4 at 0.4761 0.2500 0.8181; neighbours 5 Sn at 3.33–3.65 Å, 10 Ca at 3.73–4.29 Å
Sn ×4 at 0.7490 0.2500 0.3883; neighbours 9 Ca at 3.13–3.65 Å
Volume 94.8 Å³ per formula unit, formation energy -2.13 eV per formula unit

### Li9Co5Mn2O16
Space group C2/m (No. 12), 64 atoms in the conventional cell
Cell: a = 19.276 Å, b = 2.849 Å, c = 10.192 Å, β = 96.86 °
Li ×4 at 0.3861 0.0000 0.0678; neighbours 6 O at 1.96–2.30 Å
Li ×4 at 0.3829 0.5000 0.8079; neighbours 6 O at 1.91–2.39 Å
Li ×4 at 0.1243 0.0000 0.6705; neighbours 6 O at 1.92–2.47 Å
Li ×4 at 0.3850 0.0000 0.5551; neighbours 5 O at 2.00–2.16 Å
Li ×2 at 0.0000 0.0000 0.5000; neighbours 6 O at 2.08–2.17 Å
Mn ×4 at 0.2504 0.5000 0.1252; neighbours 6 O at 1.83–1.98 Å
Co ×2 at 0.0000 0.0000 0.0000; neighbours 6 O at 1.88–1.90 Å
Co ×4 at 0.0046 0.5000 0.7268; neighbours 6 O at 1.78–2.41 Å
Co ×4 at 0.2518 0.5000 0.6193; neighbours 6 O at 1.99–2.24 Å
O ×4 at 0.3062 0.0000 0.2024; neighbours 2 Mn at 1.90 Å, 3 Li at 2.18–2.26 Å, 1 Co at 2.24 Å
O ×4 at 0.0557 0.5000 0.0793; neighbours 3 Co at 1.90–2.41 Å, 3 Li at 1.98–2.10 Å
O ×4 at 0.3023 0.5000 0.9687; neighbours 3 Mn at 1.94–1.98 Å, 3 Li at 2.30–2.39 Å
O ×4 at 0.0520 0.0000 0.8552; neighbours 3 Co at 1.88–2.07 Å, 3 Li at 1.96–2.47 Å
O ×4 at 0.3036 0.0000 0.7386; neighbours 1 Mn at 1.83 Å, 2 Co at 2.05 Å, 2 Li at 2.15 Å
O ×4 at 0.0628 0.5000 0.6042; neighbours 1 Co at 1.78 Å, 5 Li at 1.92–2.08 Å
O ×4 at 0.3092 0.5000 0.4676; neighbours 3 Co at 1.99–2.01 Å, 3 Li at 2.01–2.16 Å
O ×4 at 0.0626 0.0000 0.3368; neighbours 4 Li at 1.91–2.17 Å, 2 Co at 1.98 Å
Volume 277.9 Å³ per formula unit, formation energy -56.68 eV per formula unit

### VIr
Space group Cmmm (No. 65), 16 atoms in the conventional cell
Cell: a = 7.190 Å, b = 7.730 Å, c = 3.929 Å
V ×2 at 0.0000 0.5000 0.0000; neighbours 6 V at 2.61–3.59 Å, 8 Ir at 2.64–2.77 Å
V ×2 at 0.0000 0.0000 0.0000; neighbours 8 Ir at 2.56–2.64 Å, 6 V at 2.91–3.59 Å
V ×4 at 0.0000 0.2774 0.5000; neighbours 8 Ir at 2.60–2.70 Å, 7 V at 2.61–3.62 Å
Ir ×4 at 0.7500 0.7500 0.0000; neighbours 8 V at 2.64–2.67 Å, 4 Ir at 2.76 Å
Ir ×4 at 0.7715 0.0000 0.5000; neighbours 8 V at 2.56–2.77 Å, 5 Ir at 2.76–3.29 Å
Volume 27.3 Å³ per formula unit, formation energy -1.04 eV per formula unit

### Al2Fe3O9
Space group P1 (No. 1), 28 atoms in the conventional cell
Cell: a = 5.242 Å, b = 5.486 Å, c = 10.976 Å, α = 87.37 °, β = 87.87 °, γ = 65.58 °
Al ×1 at 0.9735 0.6766 0.2466; neighbours 5 O at 1.79–1.91 Å
Al ×1 at 0.0339 0.3347 0.7582; neighbours 5 O at 1.77–1.89 Å
Al ×1 at 0.6920 0.9672 0.7371; neighbours 5 O at 1.78–1.95 Å
Al ×1 at 0.3153 0.0379 0.2574; neighbours 5 O at 1.76–1.98 Å
Fe ×1 at 0.6348 0.6976 0.9773; neighbours 6 O at 1.99–2.18 Å
Fe ×1 at 0.3736 0.3184 0.0237; neighbours 6 O at 2.00–2.21 Å
Fe ×1 at 0.9880 0.9805 0.4708; neighbours 7 O at 1.95–2.48 Å
Fe ×1 at 0.6684 0.6332 0.4822; neighbours 7 O at 1.83–2.55 Å
Fe ×1 at 0.2983 0.3589 0.5232; neighbours 6 O at 1.77–1.95 Å
Fe ×1 at 0.0037 0.0060 0.0001; neighbours 6 O at 1.81–1.93 Å
O ×1 at 0.3275 0.6846 0.5546; neighbours 3 Fe at 1.84–2.06 Å
O ×1 at 0.6314 0.3202 0.4427; neighbours 3 Fe at 1.86–2.04 Å
O ×1 at 0.0328 0.5782 0.4155; neighbours 3 Fe at 1.84–2.23 Å, 1 Al at 1.91 Å
O ×1 at 0.9463 0.3669 0.5913; neighbours 1 Al at 1.89 Å, 3 Fe at 1.95–2.48 Å
O ×1 at 0.7337 0.8744 0.5723; neighbours 2 Fe at 1.83–1.96 Å, 1 Al at 1.88 Å
O ×1 at 0.2928 0.0996 0.4347; neighbours 3 Fe at 1.77–2.55 Å, 1 Al at 1.98 Å
O ×1 at 0.0274 0.9592 0.2941; neighbours 2 Al at 1.76–1.79 Å, 1 Fe at 1.95 Å
O ×1 at 0.9911 0.0423 0.7210; neighbours 2 Al at 1.78 Å
O ×1 at 0.2465 0.3694 0.1988; neighbours 2 Al at 1.79 Å, 1 Fe at 2.00 Å
O ×1 at 0.7609 0.6415 0.8024; neighbours 2 Al at 1.77–1.79 Å, 1 Fe at 2.00 Å
O ×1 at 0.3820 0.2577 0.6934; neighbours 2 Al at 1.80 Å, 1 Fe at 1.94 Å
O ×1 at 0.6226 0.7518 0.3019; neighbours 2 Al at 1.79 Å, 1 Fe at 2.05 Å
O ×1 at 0.8717 0.7969 0.0911; neighbours 2 Fe at 1.81–2.03 Å, 1 Al at 1.82 Å
O ×1 at 0.1394 0.2205 0.9118; neighbours 1 Al at 1.80 Å, 2 Fe at 1.83–2.01 Å
O ×1 at 0.6781 0.0576 0.9074; neighbours 3 Fe at 1.93–2.18 Å, 1 Al at 1.95 Å
O ×1 at 0.3288 0.9520 0.0920; neighbours 1 Al at 1.89 Å, 3 Fe at 1.92–2.21 Å
O ×1 at 0.7346 0.3395 0.0600; neighbours 3 Fe at 1.92–2.00 Å
O ×1 at 0.2707 0.6766 0.9384; neighbours 3 Fe at 1.91–2.02 Å
Volume 143.5 Å³ per formula unit, formation energy -25.86 eV per formula unit

### LiFeH2PO5
Space group Pna2_1 (No. 33), 40 atoms in the conventional cell
Cell: a = 11.179 Å, b = 7.450 Å, c = 5.119 Å
Li ×4 at 0.3867 0.6082 0.1845; neighbours 4 O at 1.92–1.98 Å
Fe ×4 at 0.2970 0.7993 0.6914; neighbours 4 O at 1.96–2.03 Å
P ×4 at 0.3473 0.3769 0.6790; neighbours 4 O at 1.52–1.54 Å
H ×4 at 0.5328 0.9543 0.2353; neighbours 1 O at 0.98 Å
H ×4 at 0.4940 0.1456 0.3506; neighbours 1 O at 0.98 Å
O ×4 at 0.4614 0.9156 0.7109; neighbours 2 H at 0.98 Å, 1 Fe at 2.03 Å
O ×4 at 0.4627 0.2761 0.6201; neighbours 1 P at 1.52 Å, 1 Li at 1.92 Å
O ×4 at 0.3514 0.5629 0.5472; neighbours 1 P at 1.54 Å, 1 Li at 1.93 Å, 1 Fe at 2.00 Å
O ×4 at 0.3314 0.3995 0.9765; neighbours 1 P at 1.54 Å, 1 Fe at 1.96 Å, 1 Li at 1.98 Å
O ×4 at 0.2618 0.7740 0.0709; neighbours 1 P at 1.54 Å, 1 Li at 1.95 Å, 1 Fe at 1.99 Å
Volume 106.6 Å³ per formula unit, formation energy -19.56 eV per formula unit

### Hf2RhNi
Space group Fm-3m (No. 225), 16 atoms in the conventional cell
Cell: a = 6.412 Å
Hf ×8 at 0.7500 0.2500 0.7500; neighbours 4 Ni at 2.78 Å, 4 Rh at 2.78 Å, 6 Hf at 3.21 Å
Ni ×4 at 0.0000 0.0000 0.0000; neighbours 8 Hf at 2.78 Å, 6 Rh at 3.21 Å
Rh ×4 at 0.5000 0.0000 0.0000; neighbours 8 Hf at 2.78 Å, 6 Ni at 3.21 Å
Volume 65.9 Å³ per formula unit, formation energy -2.57 eV per formula unit
Same arrangement of atoms: ZrPd2Al, IrPtZn2, CrIrAl2, Sc2AgSn

### CaFe4As3
Space group Pnma (No. 62), 32 atoms in the conventional cell
Cell: a = 11.802 Å, b = 3.733 Å, c = 11.601 Å
Ca ×4 at 0.3428 0.2500 0.5699; neighbours 7 As at 2.95–3.14 Å, 9 Fe at 3.40–3.97 Å, 2 Ca at 3.73 Å
Fe ×4 at 0.3140 0.2500 0.2785; neighbours 4 As at 2.36–2.40 Å, 4 Fe at 2.64–2.87 Å, 3 Ca at 3.40–3.57 Å
Fe ×4 at 0.3112 0.2500 0.8774; neighbours 4 As at 2.44–2.47 Å, 6 Fe at 2.57–3.52 Å, 3 Ca at 3.43–3.59 Å
Fe ×4 at 0.5261 0.2500 0.8159; neighbours 5 As at 2.44–2.57 Å, 6 Fe at 2.59–2.87 Å, 2 Ca at 3.58–3.97 Å
Fe ×4 at 0.5662 0.2500 0.0354; neighbours 4 As at 2.41–2.45 Å, 8 Fe at 2.57–3.52 Å, 1 Ca at 3.49 Å
As ×4 at 0.3632 0.2500 0.0809; neighbours 7 Fe at 2.36–2.57 Å, 2 Ca at 3.07 Å
As ×4 at 0.1114 0.2500 0.2616; neighbours 6 Fe at 2.40–2.55 Å, 2 Ca at 2.95 Å
As ×4 at 0.1037 0.2500 0.8787; neighbours 4 Fe at 2.40–2.45 Å, 3 Ca at 2.97–3.14 Å
Volume 127.8 Å³ per formula unit, formation energy -2.99 eV per formula unit

### RbFe2F6
Space group Pnma (No. 62), 36 atoms in the conventional cell
Cell: a = 6.957 Å, b = 7.409 Å, c = 10.056 Å
Rb ×4 at 0.9968 0.2500 0.6212; neighbours 11 F at 2.87–3.47 Å
Fe ×4 at 0.8008 0.2500 0.2701; neighbours 6 F at 1.96–2.10 Å
Fe ×4 at 0.5000 0.0000 0.5000; neighbours 6 F at 1.91–1.95 Å
F ×8 at 0.7414 0.0661 0.4213; neighbours 2 Fe at 1.92–2.08 Å, 2 Rb at 3.00 Å
F ×8 at 0.3771 0.0121 0.3299; neighbours 2 Fe at 1.91–2.10 Å, 2 Rb at 2.99–3.28 Å
F ×4 at 0.4321 0.2500 0.5371; neighbours 2 Fe at 1.95 Å, 2 Rb at 3.14–3.47 Å
F ×4 at 0.5695 0.2500 0.1594; neighbours 2 Fe at 1.96–2.00 Å, 1 Rb at 2.87 Å
Volume 129.6 Å³ per formula unit, formation energy -24.40 eV per formula unit

* * *

## Relaxed crystal structures (±1.2 kcal/mol per atom)

### ZnLaFeSnO6
Space group Pc (No. 7), 20 atoms in the conventional cell
Cell: a = 5.416 Å, b = 5.751 Å, c = 9.470 Å, β = 124.75 °
La ×2 at 0.7307 0.1957 0.7492
Zn ×2 at 0.2336 0.8511 0.7534
Fe ×2 at 0.9914 0.7243 0.9970
Sn ×2 at 0.5014 0.7259 0.5044
O ×2 at 0.8771 0.2228 0.2517
O ×2 at 0.2532 0.0659 0.0560
O ×2 at 0.6458 0.0496 0.4484
O ×2 at 0.1679 0.7682 0.2472
O ×2 at 0.7553 0.5433 0.4512
O ×2 at 0.3436 0.5635 0.0415
Volume 121.2 Å³ per formula unit, formation energy -525 kcal/mol

### Sn2IF3
Space group C222_1 (No. 20), 24 atoms in the conventional cell
Cell: a = 4.318 Å, b = 13.747 Å, c = 8.887 Å
Sn ×8 at 0.4664 0.1388 0.4644
I ×4 at 0.0000 0.0087 0.7500
F ×4 at 0.5000 0.2058 0.2500
F ×8 at 0.0072 0.2101 0.4575
Volume 131.9 Å³ per formula unit, formation energy -265 kcal/mol

### Eu3Au2
Space group R-3 (No. 148), 45 atoms in the conventional cell
Cell: a = 9.378 Å, c = 17.914 Å
Eu ×3 at 0.6667 0.3333 0.3333
Eu ×6 at 0.3333 0.6667 0.8686
Eu ×18 at 0.5888 0.9147 0.0736
Au ×18 at 0.7443 0.6894 0.0988
Volume 151.6 Å³ per formula unit, formation energy -72 kcal/mol

### Ce2Ir3Al9
Space group Cmcm (No. 63), 56 atoms in the conventional cell
Cell: a = 13.069 Å, b = 7.627 Å, c = 9.461 Å
Ce ×8 at 0.1624 0.1667 0.7500
Al ×4 at 0.0000 0.8688 0.7500
Al ×16 at 0.8336 0.8308 0.9269
Al ×8 at 0.0000 0.6656 0.4516
Al ×8 at 0.8968 0.5556 0.7500
Ir ×8 at 0.1713 0.5000 0.0000
Ir ×4 at 0.0000 0.0000 0.0000
Volume 235.8 Å³ per formula unit, formation energy -289 kcal/mol

### NaLi9Fe10Si20O60
Space group C2 (No. 5), 200 atoms in the conventional cell
Cell: a = 16.511 Å, b = 8.663 Å, c = 15.475 Å, β = 111.16 °
Na ×2 at 0.5000 0.6403 0.5000
Li ×4 at 0.5991 0.0960 0.3987
Li ×2 at 0.0000 0.0954 0.0000
Li ×4 at 0.3996 0.1043 0.0994
Li ×4 at 0.3001 0.5970 0.1995
Li ×4 at 0.2001 0.1021 0.3001
Fe ×4 at 0.5999 0.4498 0.3992
Fe ×2 at 0.5000 0.2484 0.5000
Fe ×2 at 0.0000 0.4524 0.0000
Fe ×4 at 0.3999 0.7487 0.0989
Fe ×4 at 0.2998 0.9522 0.1990
Fe ×4 at 0.2008 0.7482 0.2997
Si ×4 at 0.2758 0.7580 0.5214
Si ×4 at 0.6763 0.4368 0.6216
Si ×4 at 0.6245 0.9379 0.5789
Si ×4 at 0.5754 0.9422 0.2207
Si ×4 at 0.5248 0.4400 0.1784
Si ×4 at 0.4753 0.7612 0.3182
Si ×4 at 0.4243 0.2601 0.2777
Si ×4 at 0.8754 0.7611 0.9219
Si ×4 at 0.8246 0.2608 0.8778
Si ×4 at 0.2756 0.4397 0.0223
O ×4 at 0.3097 0.2634 0.5742
O ×4 at 0.3036 0.5892 0.5635
O ×4 at 0.7563 0.3546 0.6019
O ×4 at 0.6442 0.8382 0.4996
O ×4 at 0.5952 0.1050 0.5355
O ×4 at 0.5916 0.4290 0.5256
O ×4 at 0.5459 0.8521 0.6001
O ×4 at 0.4953 0.5905 0.6451
O ×4 at 0.6109 0.4335 0.2733
O ×4 at 0.4903 0.2644 0.6266
O ×4 at 0.6039 0.1115 0.2612
O ×4 at 0.5542 0.8519 0.3019
O ×4 at 0.5456 0.3471 0.0975
O ×4 at 0.4961 0.6093 0.1371
O ×4 at 0.4898 0.9356 0.1255
O ×4 at 0.4455 0.3547 0.1978
O ×4 at 0.3959 0.0914 0.2357
O ×4 at 0.3892 0.7674 0.2240
O ×4 at 0.3449 0.3421 0.2984
O ×4 at 0.2963 0.6063 0.3365
O ×4 at 0.9101 0.2653 0.9734
O ×4 at 0.2901 0.9343 0.3257
O ×4 at 0.9040 0.5919 0.9629
O ×4 at 0.3544 0.3542 0.0025
O ×4 at 0.3100 0.9354 0.0730
O ×4 at 0.3042 0.6088 0.0633
O ×4 at 0.2546 0.3459 0.1027
O ×4 at 0.8455 0.3553 0.7978
O ×4 at 0.2104 0.7658 0.1734
O ×4 at 0.2039 0.0918 0.1634
Volume 1032.0 Å³ per formula unit, formation energy -6280 kcal/mol

### NaCaVO4
Space group Cmcm (No. 63), 28 atoms in the conventional cell
Cell: a = 5.883 Å, b = 9.243 Å, c = 7.094 Å
Na ×4 at 0.5000 0.0000 0.0000
Ca ×4 at 0.5000 0.6825 0.2500
V ×4 at 0.5000 0.3548 0.2500
O ×8 at 0.2302 0.9690 0.2500
O ×8 at 0.5000 0.2473 0.0553
Volume 96.4 Å³ per formula unit, formation energy -437 kcal/mol

### KMnCl3
Space group Pnma (No. 62), 20 atoms in the conventional cell
Cell: a = 7.063 Å, b = 9.904 Å, c = 6.912 Å
K ×4 at 0.5562 0.7500 0.9850
Mn ×4 at 0.5000 0.5000 0.5000
Cl ×8 at 0.7947 0.9643 0.7037
Cl ×4 at 0.9917 0.7500 0.0708
Volume 120.9 Å³ per formula unit, formation energy -226 kcal/mol

### AgCrTiS4
Space group P2 (No. 3), 14 atoms in the conventional cell
Cell: a = 5.930 Å, b = 6.875 Å, c = 6.431 Å, β = 92.26 °
Ti ×1 at 0.5000 0.7668 0.5000
Ti ×1 at 0.0000 0.4878 0.5000
Cr ×1 at 0.5000 0.2537 0.5000
Cr ×1 at 0.0000 0.9988 0.5000
Ag ×1 at 0.0000 0.9917 0.0000
Ag ×1 at 0.0000 0.4865 0.0000
S ×2 at 0.3256 0.0063 0.2852
S ×2 at 0.3289 0.5028 0.2872
S ×2 at 0.8189 0.2468 0.2842
S ×2 at 0.8242 0.7513 0.2836
Volume 131.0 Å³ per formula unit, formation energy -156 kcal/mol